# Relaxed crystal structure (computed, ±0.03 eV/atom)

BeDy3CrS7
Space group P6_3 (No. 173), 24 atoms in the conventional cell
Cell: a = 9.520 Å, c = 5.950 Å
Dy ×6 at 0.1507 0.3922 0.7303; neighbours 8 S at 2.66–3.69 Å
Be ×2 at 0.3333 0.6667 0.1453; neighbours 4 S at 2.09 Å
Cr ×2 at 0.0000 0.0000 0.5513; neighbours 6 S at 2.39–2.43 Å
S ×6 at 0.0935 0.2292 0.3067; neighbours 2 Cr at 2.39–2.43 Å, 4 Dy at 2.82–3.69 Å
S ×6 at 0.4197 0.5202 0.0094; neighbours 1 Be at 2.10 Å, 3 Dy at 2.66–2.85 Å
S ×2 at 0.3333 0.6667 0.4962; neighbours 1 Be at 2.09 Å, 3 Dy at 2.69 Å
Volume 233.5 Å³ per formula unit, formation energy -1.879 eV/atom
Same arrangement of atoms: Nd3MnAlS7, MgGd3AlS7, NiSm3AlS7, BeLa3LuS7